Relaxed crystal structures (calculated, ±0.05 eV/atom)

### NbOs3
Space group Pm-3m (No. 221), 4 atoms in the conventional cell
Cell: a = 3.896 Å
Nb ×1 at 0.5000 0.5000 0.5000; neighbours 12 Os at 2.76 Å, 6 Nb at 3.90 Å
Os ×3 at 0.5000 0.0000 0.0000; neighbours 4 Nb at 2.76 Å, 8 Os at 2.76 Å
Volume 59.1 Å³ per formula unit, formation energy -0.077 eV/atom
Same arrangement of atoms: NpIn3, CeEr3, LuPd3, YbMn3

### CaTmCd2
Space group Fm-3m (No. 225), 16 atoms in the conventional cell
Cell: a = 7.437 Å
Ca ×4 at 0.0000 0.0000 0.0000; neighbours 8 Cd at 3.22 Å, 6 Tm at 3.72 Å
Tm ×4 at 0.5000 0.5000 0.5000; neighbours 8 Cd at 3.22 Å, 6 Ca at 3.72 Å
Cd ×8 at 0.2500 0.2500 0.2500; neighbours 4 Tm at 3.22 Å, 4 Ca at 3.22 Å
Volume 102.8 Å³ per formula unit, formation energy -0.305 eV/atom
Same arrangement of atoms: SrCaCd2, TbLuIn2, LiEuTl2, ErAu2In

### Ba2CeWO6
Space group Pn-3 (No. 201), 40 atoms in the conventional cell, origin choice 2
Cell: a = 8.535 Å
Ba ×2 at 0.2500 0.2500 0.2500; neighbours 12 O at 3.02 Å
Ba ×6 at 0.7500 0.7500 0.2500; neighbours 12 O at 2.85–3.20 Å
Ce ×4 at 0.5000 0.5000 0.5000; neighbours 6 O at 2.31 Å
W ×4 at 0.0000 0.0000 0.0000; neighbours 6 O at 1.97 Å
O ×24 at 0.9861 0.0147 0.2296; neighbours 1 W at 1.97 Å, 1 Ce at 2.31 Å, 4 Ba at 2.85–3.20 Å
Volume 155.4 Å³ per formula unit, formation energy -3.052 eV/atom
Same arrangement of atoms: Ba2TbBiO6, Ba2TbPrO6, Ba2GdBiO6, Ba2CeNbO6

### InGaSe2
Space group P4/ncc (No. 130), 16 atoms in the conventional cell, origin choice 2
Cell: a = 8.109 Å, c = 6.012 Å
In ×4 at 0.7500 0.7500 0.7483; neighbours 4 Se at 3.03 Å
Ga ×4 at 0.7500 0.2500 0.5000; neighbours 4 Se at 2.41 Å
Se ×8 at 0.9139 0.4139 0.2500; neighbours 2 Ga at 2.41 Å, 2 In at 3.03 Å
Volume 98.8 Å³ per formula unit, formation energy -0.631 eV/atom

### SrCd2
Space group Imma (No. 74), 12 atoms in the conventional cell
Cell: a = 5.038 Å, b = 7.999 Å, c = 8.443 Å
Sr ×4 at 0.0000 0.7500 0.5472; neighbours 12 Cd at 3.45–3.65 Å, 4 Sr at 4.08–4.25 Å
Cd ×8 at 0.0000 0.9440 0.1647; neighbours 4 Cd at 2.90–3.10 Å, 6 Sr at 3.45–3.65 Å
Volume 85.1 Å³ per formula unit, formation energy -0.328 eV/atom

### Li3Fe3P4O16
Space group P1 (No. 1), 78 atoms in the conventional cell
Cell: a = 8.206 Å, b = 8.667 Å, c = 13.339 Å, α = 84.67 °, β = 89.86 °, γ = 89.99 °
Li: neighbours 4 to 6 O at 1.87–2.46 Å
Fe: neighbours 5 O at 1.83–2.12 Å
P: neighbours 4 O at 1.48–1.62 Å
O: neighbours 1 P at 1.48–1.62 Å, 0 to 2 Fe at 1.83–2.12 Å, 0 to 2 Li at 1.87–2.46 Å
Volume 314.9 Å³ per formula unit, formation energy -2.311 eV/atom